Crystal structures (computed, machine-learned potential, ±0.7 kcal/mol per atom)

### Al4Sn13Si2Sb2O28
Space group P1 (No. 1), 49 atoms in the conventional cell
Cell: a = 5.372 Å, b = 9.803 Å, c = 14.559 Å, α = 93.45 °, β = 95.52 °, γ = 102.81 °
Al ×1 at 0.4552 0.2822 0.4389; neighbours 4 O at 1.75–1.79 Å
Al ×1 at 0.9949 0.7097 0.4363; neighbours 4 O at 1.74–1.80 Å
Al ×1 at 0.5340 0.7248 0.5616; neighbours 4 O at 1.76–1.79 Å
Al ×1 at 0.9976 0.3027 0.5651; neighbours 4 O at 1.75–1.80 Å
Si ×1 at 0.3384 0.7011 0.0221; neighbours 4 O at 1.61–1.70 Å
Si ×1 at 0.6904 0.2848 0.9791; neighbours 4 O at 1.60–1.66 Å
Sn ×1 at 0.5568 0.4153 0.6753; neighbours 3 O at 2.07–2.20 Å
Sn ×1 at 0.8508 0.6484 0.1575; neighbours 3 O at 2.07–2.32 Å
Sn ×1 at 0.0668 0.6623 0.6807; neighbours 4 O at 2.14–2.43 Å
Sn ×1 at 0.4282 0.5927 0.3253; neighbours 3 O at 2.05–2.24 Å
Sn ×1 at 0.1691 0.3681 0.8556; neighbours 4 O at 2.17–2.86 Å
Sn ×1 at 0.6663 0.9768 0.4004; neighbours 4 O at 2.09–2.54 Å
Sn ×1 at 0.2696 0.3103 0.1412; neighbours 3 O at 2.03–2.55 Å
Sn ×1 at 0.9494 0.0332 0.9478; neighbours 4 O at 2.18–2.72 Å
Sn ×1 at 0.6231 0.0119 0.1462; neighbours 5 O at 2.07–2.87 Å
Sn ×1 at 0.7644 0.6128 0.8888; neighbours 3 O at 2.05–2.27 Å
Sn ×1 at 0.9150 0.3394 0.3211; neighbours 4 O at 2.15–2.33 Å
Sn ×1 at 0.3706 0.9556 0.8377; neighbours 5 O at 2.13–2.69 Å
Sn ×1 at 0.3226 0.0257 0.5941; neighbours 4 O at 2.10–2.57 Å
Sb ×1 at 0.1541 0.9905 0.2816; neighbours 6 O at 1.96–2.01 Å
Sb ×1 at 0.8397 0.0228 0.7165; neighbours 6 O at 1.95–2.03 Å
O ×1 at 0.0684 0.5786 0.3652; neighbours 1 Al at 1.74 Å, 2 Sn at 2.05–2.33 Å
O ×1 at 0.6655 0.6786 0.4600; neighbours 2 Al at 1.78–1.80 Å, 1 Sn at 2.24 Å
O ×1 at 0.0134 0.6561 0.0158; neighbours 1 Si at 1.70 Å, 2 Sn at 2.14–2.32 Å
O ×1 at 0.4234 0.8694 0.0395; neighbours 1 Si at 1.61 Å, 1 Sn at 2.07 Å
O ×1 at 0.3271 0.3302 0.5423; neighbours 2 Al at 1.79 Å, 1 Sn at 2.20 Å
O ×1 at 0.9251 0.4300 0.6404; neighbours 1 Al at 1.75 Å, 2 Sn at 2.07–2.26 Å
O ×1 at 0.5926 0.8917 0.6227; neighbours 1 Al at 1.76 Å, 1 Sb at 1.99 Å, 1 Sn at 2.19 Å
O ×1 at 0.4064 0.1163 0.3788; neighbours 1 Al at 1.75 Å, 1 Sb at 2.01 Å, 1 Sn at 2.18 Å
O ×1 at 0.6123 0.1223 0.9329; neighbours 1 Si at 1.64 Å, 2 Sn at 2.17 Å
O ×1 at 0.2765 0.1091 0.1822; neighbours 1 Sb at 1.98 Å, 2 Sn at 2.10–2.36 Å
O ×1 at 0.4729 0.6241 0.1014; neighbours 1 Si at 1.62 Å, 1 Sn at 2.07 Å
O ×1 at 0.3227 0.3807 0.3592; neighbours 1 Al at 1.75 Å, 2 Sn at 2.13–2.15 Å
O ×1 at 0.9574 0.1486 0.6232; neighbours 1 Al at 1.76 Å, 1 Sb at 1.95 Å, 1 Sn at 2.57 Å
O ×1 at 0.8988 0.8650 0.1907; neighbours 1 Sb at 1.96 Å, 2 Sn at 2.10–2.36 Å
O ×1 at 0.5850 0.3017 0.0771; neighbours 1 Si at 1.60 Å, 1 Sn at 2.03 Å
O ×1 at 0.0093 0.3149 0.9862; neighbours 1 Si at 1.66 Å, 3 Sn at 2.20–2.72 Å
O ×1 at 0.0744 0.1427 0.8234; neighbours 1 Sb at 2.03 Å, 3 Sn at 2.17–2.69 Å
O ×1 at 0.7350 0.9091 0.8231; neighbours 1 Sb at 2.02 Å, 2 Sn at 2.13–2.19 Å
O ×1 at 0.0484 0.8674 0.3826; neighbours 1 Al at 1.75 Å, 1 Sb at 2.00 Å, 1 Sn at 2.54 Å
O ×1 at 0.4459 0.9047 0.2649; neighbours 1 Sb at 1.96 Å, 2 Sn at 2.19–2.26 Å
O ×1 at 0.5361 0.0980 0.7318; neighbours 1 Sb at 1.96 Å, 2 Sn at 2.21–2.26 Å
O ×1 at 0.4234 0.6500 0.9229; neighbours 1 Si at 1.64 Å, 2 Sn at 2.05–2.86 Å
O ×1 at 0.0820 0.9120 0.6821; neighbours 1 Sb at 1.95 Å, 3 Sn at 2.10–2.58 Å
O ×1 at 0.1923 0.7041 0.5423; neighbours 2 Al at 1.79 Å, 1 Sn at 2.22 Å
O ×1 at 0.5735 0.3876 0.9101; neighbours 1 Si at 1.64 Å, 2 Sn at 2.20–2.27 Å
O ×1 at 0.9172 0.1031 0.3227; neighbours 1 Sb at 1.97 Å, 3 Sn at 2.09–2.87 Å
O ×1 at 0.6612 0.6245 0.6420; neighbours 1 Al at 1.76 Å, 2 Sn at 2.10–2.14 Å
O ×1 at 0.7969 0.3079 0.4618; neighbours 2 Al at 1.77–1.79 Å, 1 Sn at 2.22 Å
Volume 741.6 Å³ per formula unit, formation energy -2232 kcal/mol

### Al4Ti13Si2Sb2O28
Space group P1 (No. 1), 49 atoms in the conventional cell
Cell: a = 5.547 Å, b = 8.399 Å, c = 12.170 Å, α = 88.17 °, β = 78.25 °, γ = 79.14 °
Ti ×1 at 0.0844 0.3729 0.2692; neighbours 5 O at 1.98–2.20 Å, 2 Ti at 2.61–2.89 Å
Ti ×1 at 0.3228 0.6267 0.8466; neighbours 5 O at 2.06–2.21 Å, 2 Ti at 2.48–2.88 Å
Ti ×1 at 0.6286 0.6119 0.2767; neighbours 5 O at 2.06–2.15 Å, 1 Ti at 2.46 Å
Ti ×1 at 0.9173 0.6284 0.7310; neighbours 5 O at 1.98–2.18 Å, 2 Ti at 2.60–2.88 Å
Ti ×1 at 0.6754 0.3747 0.1549; neighbours 5 O at 2.05–2.20 Å, 2 Ti at 2.46–2.89 Å
Ti ×1 at 0.7188 0.9984 0.5712; neighbours 6 O at 1.95–2.28 Å
Ti ×1 at 0.7895 0.3742 0.8381; neighbours 5 O at 2.01–2.23 Å, 1 Ti at 2.60 Å
Ti ×1 at 0.9943 0.0162 0.0003; neighbours 7 O at 2.19–2.64 Å
Ti ×1 at 0.5782 0.9987 0.8528; neighbours 6 O at 2.02–2.17 Å
Ti ×1 at 0.2102 0.6269 0.1604; neighbours 5 O at 2.02–2.20 Å, 1 Ti at 2.61 Å
Ti ×1 at 0.3719 0.3882 0.7230; neighbours 5 O at 2.05–2.15 Å, 1 Ti at 2.48 Å
Ti ×1 at 0.4179 0.0000 0.1475; neighbours 6 O at 2.02–2.21 Å
Ti ×1 at 0.2808 0.0011 0.4288; neighbours 6 O at 1.96–2.25 Å
Al ×1 at 0.9225 0.3546 0.5612; neighbours 5 O at 1.80–2.05 Å
Al ×1 at 0.5234 0.6507 0.5580; neighbours 5 O at 1.78–2.12 Å
Al ×1 at 0.0779 0.6453 0.4395; neighbours 5 O at 1.79–2.06 Å
Al ×1 at 0.4779 0.3496 0.4411; neighbours 5 O at 1.78–2.09 Å
Si ×1 at 0.7788 0.6871 0.9977; neighbours 4 O at 1.62–1.64 Å
Si ×1 at 0.2257 0.3140 0.0019; neighbours 4 O at 1.63 Å
Sb ×1 at 0.1567 0.9958 0.7208; neighbours 3 O at 2.07–2.09 Å
Sb ×1 at 0.8429 0.9982 0.2799; neighbours 3 O at 2.05–2.12 Å
O ×1 at 0.2923 0.6344 0.6806; neighbours 1 Al at 1.78 Å, 3 Ti at 2.06–2.10 Å
O ×1 at 0.8532 0.6032 0.5616; neighbours 3 Al at 1.81–2.05 Å, 1 Ti at 2.18 Å
O ×1 at 0.0736 0.6452 0.0025; neighbours 1 Si at 1.62 Å, 2 Ti at 2.10–2.20 Å
O ×1 at 0.6881 0.8830 0.0001; neighbours 1 Si at 1.63 Å, 3 Ti at 2.15–2.21 Å
O ×1 at 0.1469 0.3950 0.4381; neighbours 3 Al at 1.81–2.06 Å, 1 Ti at 2.17 Å
O ×1 at 0.7109 0.3666 0.3193; neighbours 1 Al at 1.78 Å, 3 Ti at 2.05–2.10 Å
O ×1 at 0.0301 0.8609 0.4563; neighbours 1 Al at 1.79 Å, 2 Ti at 1.96–2.15 Å
O ×1 at 0.9737 0.1378 0.5488; neighbours 1 Al at 1.80 Å, 2 Ti at 1.97–2.17 Å
O ×1 at 0.3292 0.1192 1.0000; neighbours 1 Si at 1.63 Å, 3 Ti at 2.13–2.19 Å
O ×1 at 0.8666 0.1177 0.8439; neighbours 3 Ti at 2.02–2.25 Å, 1 Sb at 2.09 Å
O ×1 at 0.6928 0.6204 0.8897; neighbours 1 Si at 1.64 Å, 3 Ti at 2.08–2.21 Å
O ×1 at 0.0297 0.3712 0.6899; neighbours 1 Al at 1.80 Å, 3 Ti at 2.01–2.18 Å
O ×1 at 0.5195 0.1346 0.4529; neighbours 1 Al at 1.78 Å, 2 Ti at 1.96–2.16 Å
O ×1 at 0.2835 0.8855 0.8581; neighbours 3 Ti at 2.03–2.26 Å, 1 Sb at 2.07 Å
O ×1 at 0.3980 0.3825 0.8925; neighbours 1 Si at 1.63 Å, 3 Ti at 2.10–2.13 Å
O ×1 at 0.9302 0.3351 0.9973; neighbours 1 Si at 1.63 Å, 3 Ti at 2.13–2.64 Å
O ×1 at 0.7066 0.1180 0.1499; neighbours 3 Ti at 2.04–2.23 Å, 1 Sb at 2.05 Å
O ×1 at 0.1300 0.8845 0.1486; neighbours 3 Ti at 2.02–2.27 Å, 1 Sb at 2.12 Å
O ×1 at 0.4867 0.8647 0.5426; neighbours 1 Al at 1.78 Å, 2 Ti at 1.95–2.14 Å
O ×1 at 0.7800 0.8620 0.7190; neighbours 3 Ti at 1.98–2.15 Å
O ×1 at 0.2079 0.1365 0.2803; neighbours 3 Ti at 1.98–2.17 Å
O ×1 at 0.6033 0.6182 0.1064; neighbours 1 Si at 1.63 Å, 3 Ti at 2.10–2.13 Å
O ×1 at 0.5487 0.8720 0.2803; neighbours 3 Ti at 2.09–2.25 Å, 1 Sb at 2.11 Å
O ×1 at 0.4117 0.6029 0.4365; neighbours 3 Al at 1.80–2.09 Å, 1 Ti at 2.08 Å
O ×1 at 0.3081 0.3808 0.1106; neighbours 1 Si at 1.63 Å, 3 Ti at 2.08–2.20 Å
O ×1 at 0.4422 0.1273 0.7201; neighbours 1 Sb at 2.09 Å, 3 Ti at 2.10–2.28 Å
O ×1 at 0.9713 0.6326 0.3101; neighbours 1 Al at 1.80 Å, 3 Ti at 2.02–2.20 Å
O ×1 at 0.5891 0.3944 0.5635; neighbours 3 Al at 1.80–2.12 Å, 1 Ti at 2.07 Å
Volume 545.1 Å³ per formula unit, formation energy -3049 kcal/mol

### Al4V13Si2Sb2O28
Space group P1 (No. 1), 49 atoms in the conventional cell
Cell: a = 5.536 Å, b = 8.659 Å, c = 11.820 Å, α = 87.55 °, β = 76.48 °, γ = 79.52 °
Al ×1 at 0.5184 0.3433 0.4295; neighbours 5 O at 1.77–2.24 Å
Al ×1 at 0.0882 0.6670 0.4389; neighbours 4 O at 1.77–1.80 Å
Al ×1 at 0.5235 0.6731 0.5607; neighbours 4 O at 1.75–1.79 Å
Al ×1 at 0.9521 0.3384 0.5704; neighbours 4 O at 1.76–1.80 Å
V ×1 at 0.3792 0.3627 0.7090; neighbours 5 O at 2.04–2.14 Å
V ×1 at 0.1947 0.6505 0.1352; neighbours 5 O at 1.98–2.19 Å
V ×1 at 0.9309 0.6482 0.7193; neighbours 5 O at 1.99–2.15 Å
V ×1 at 0.6523 0.6459 0.2812; neighbours 5 O at 2.02–2.14 Å
V ×1 at 0.7749 0.3545 0.8570; neighbours 5 O at 2.00–2.20 Å
V ×1 at 0.2900 0.0001 0.4266; neighbours 6 O at 1.91–2.19 Å
V ×1 at 0.6315 0.3545 0.1431; neighbours 5 O at 2.00–2.20 Å
V ×1 at 0.9904 0.0068 0.0003; neighbours 6 O at 2.05–2.30 Å
V ×1 at 0.4139 0.9968 0.1480; neighbours 6 O at 1.91–2.16 Å
V ×1 at 0.3295 0.6509 0.8635; neighbours 5 O at 1.98–2.20 Å
V ×1 at 0.0896 0.3630 0.2915; neighbours 5 O at 2.03–2.14 Å
V ×1 at 0.5613 0.9959 0.8535; neighbours 6 O at 1.90–2.16 Å
V ×1 at 0.7179 0.0058 0.5744; neighbours 6 O at 2.04–2.32 Å
Si ×1 at 0.7509 0.6864 0.0002; neighbours 4 O at 1.61–1.64 Å
Si ×1 at 0.2179 0.3174 0.0000; neighbours 4 O at 1.61–1.64 Å
Sb ×1 at 0.8563 0.9898 0.2842; neighbours 4 O at 2.09–2.26 Å
Sb ×1 at 0.1451 0.9907 0.7168; neighbours 4 O at 2.05–2.28 Å
O ×1 at 0.0289 0.6132 0.3061; neighbours 1 Al at 1.77 Å, 3 V at 2.05–2.14 Å
O ×1 at 0.4136 0.6057 0.4448; neighbours 3 Al at 1.78–2.24 Å, 1 V at 2.13 Å
O ×1 at 0.0457 0.6412 0.9996; neighbours 1 Si at 1.61 Å, 2 V at 1.98 Å
O ×1 at 0.6798 0.8773 0.0013; neighbours 1 Si at 1.63 Å, 3 V at 2.16–2.21 Å
O ×1 at 0.6385 0.3584 0.5540; neighbours 2 Al at 1.77 Å, 1 V at 2.04 Å
O ×1 at 0.9987 0.3992 0.7047; neighbours 1 Al at 1.78 Å, 3 V at 2.00–2.13 Å
O ×1 at 0.4753 0.8761 0.5344; neighbours 1 Al at 1.75 Å, 2 V at 1.98–2.04 Å
O ×1 at 0.5822 0.1299 0.4162; neighbours 1 Al at 1.82 Å, 2 V at 2.11–2.32 Å, 1 Sb at 2.14 Å
O ×1 at 0.3252 0.1295 0.0012; neighbours 1 Si at 1.63 Å, 3 V at 2.14–2.30 Å
O ×1 at 0.7051 0.1127 0.1534; neighbours 3 V at 2.06–2.21 Å, 1 Sb at 2.09 Å
O ×1 at 0.5894 0.6104 0.1171; neighbours 1 Si at 1.64 Å, 3 V at 2.09–2.20 Å
O ×1 at 0.7074 0.3976 0.2946; neighbours 1 Al at 1.79 Å, 3 V at 2.00–2.12 Å
O ×1 at 0.0322 0.1275 0.5769; neighbours 1 Al at 1.80 Å, 1 Sb at 2.14 Å, 2 V at 2.19 Å
O ×1 at 0.1528 0.8876 0.1267; neighbours 3 V at 1.93–2.07 Å, 1 Sb at 2.26 Å
O ×1 at 0.2634 0.3944 0.1161; neighbours 1 Si at 1.64 Å, 3 V at 2.10–2.19 Å
O ×1 at 0.9228 0.3400 0.0001; neighbours 1 Si at 1.61 Å, 2 V at 2.04 Å
O ×1 at 0.8569 0.1130 0.8467; neighbours 3 V at 2.06–2.22 Å, 1 Sb at 2.10 Å
O ×1 at 0.2784 0.8859 0.8766; neighbours 3 V at 1.94–2.05 Å, 1 Sb at 2.28 Å
O ×1 at 0.0332 0.8738 0.4592; neighbours 1 Al at 1.78 Å, 2 V at 1.91–2.12 Å
O ×1 at 0.4809 0.8723 0.2786; neighbours 3 V at 1.91–2.07 Å
O ×1 at 0.4150 0.1222 0.7214; neighbours 1 Sb at 2.05 Å, 3 V at 2.06–2.24 Å
O ×1 at 0.7046 0.6103 0.8837; neighbours 1 Si at 1.64 Å, 3 V at 2.10–2.20 Å
O ×1 at 0.7524 0.8699 0.7247; neighbours 3 V at 1.90–2.12 Å
O ×1 at 0.8520 0.6133 0.5555; neighbours 2 Al at 1.77 Å, 1 V at 2.13 Å
O ×1 at 0.3794 0.3945 0.8842; neighbours 1 Si at 1.64 Å, 3 V at 2.10–2.20 Å
O ×1 at 0.1404 0.1191 0.2887; neighbours 3 V at 2.08–2.14 Å, 1 Sb at 2.10 Å
O ×1 at 0.3344 0.6131 0.6925; neighbours 1 Al at 1.78 Å, 3 V at 2.05–2.15 Å
O ×1 at 0.1861 0.3700 0.4462; neighbours 2 Al at 1.76 Å, 1 V at 2.03 Å
Volume 541.7 Å³ per formula unit, formation energy -2720 kcal/mol

---

Polymorphs of MgAlSbO4 (±7 meV/atom)

a) P1, 90.5 Å³ per formula unit, relative energy 0 meV/atom
   Mg: 6 O at 2.06–2.20 Å
   Al: 4 O at 1.76–1.79 Å
   Sb: 3 O at 1.97–2.05 Å
   O: 2 Al at 1.78 Å, 1 Mg at 2.06 Å
   O: 1 Al at 1.76 Å, 1 Sb at 2.05 Å, 1 Mg at 2.09 Å
   O: 1 Sb at 1.97 Å, 2 Mg at 2.07–2.10 Å
   O: 1 Al at 1.79 Å, 1 Sb at 1.99 Å, 2 Mg at 2.19 Å
b) P1, 89.0 Å³ per formula unit, relative energy 137 meV/atom
   Mg: 5 O at 1.99–2.11 Å
   Al: 5 O at 1.81–1.95 Å
   Sb: 3 O at 1.95–2.19 Å
   O: 2 Al at 1.81–1.85 Å, 1 Mg at 1.99 Å
   O: 1 Al at 1.94 Å, 2 Mg at 2.03–2.05 Å, 1 Sb at 2.19 Å
   O: 1 Al at 1.95 Å, 1 Sb at 1.97 Å, 1 Mg at 2.07 Å
   O: 1 Al at 1.87 Å, 1 Sb at 1.95 Å, 1 Mg at 2.11 Å

---

Polymorphs of MnAl2Sb2P6O24

A) P2_1/c, 423.8 Å³ per formula unit, energy above the lowest 6 meV/atom
   Mn: 6 O at 2.19–2.24 Å
   Al: 6 O at 1.83–1.95 Å
   Sb: 6 O at 1.92–1.93 Å
   P: 4 O at 1.48–1.55 Å
   O: 1 P at 1.48–1.55 Å, 0 to 1 Sb at 1.92–1.93 Å, 0 to 1 Al at 1.83–1.95 Å, 0 to 1 Mn at 2.19–2.24 Å

B) R-3, 416.3 Å³ per formula unit, energy above the lowest 0 meV/atom
   Mn: 6 O at 2.29 Å
   Al: 6 O at 1.83–1.92 Å
   Sb: 6 O at 1.93 Å
   P: 4 O at 1.48–1.56 Å
   O: 1 P at 1.48–1.56 Å, 0 to 1 Al at 1.83–1.92 Å, 0 to 1 Mn at 2.29 Å, 0 to 1 Sb at 1.93 Å

---

Polymorphs of Mg14BSbO16

A) Pm, 311.1 Å³ per formula unit, relative energy 0 meV/atom; a = 4.222 Å, b = 8.608 Å, c = 8.562 Å, β = 90.5 °
   Mg: 6 O at 1.93–2.55 Å
   B: 2 O at 1.43–1.45 Å
   Sb: 5 O at 1.91–2.26 Å
   O: 4 to 6 Mg at 1.93–2.55 Å, 0 to 2 Sb at 1.91–2.26 Å, 0 to 1 B at 1.43–1.45 Å

B) P4mm, 314.2 Å³ per formula unit, relative energy 31 meV/atom; a = 8.581 Å, c = 4.267 Å
   Mg: 6 O at 1.96–2.29 Å
   B: 1 O at 1.34 Å
   Sb: 6 O at 1.91–2.36 Å
   O: 4 to 6 Mg at 1.96–2.29 Å, 0 to 2 Sb at 1.91–2.36 Å, 0 to 1 B at 1.34 Å

---

Polymorphs of Mg6BSbO8 (±10 kJ/mol)

1) Pm, 171.9 Å³ per formula unit, relative energy 62.7 kJ/mol; a = 4.635 Å, b = 7.557 Å, c = 4.910 Å, β = 91.8 °
   Mg: 4 to 6 O at 1.95–2.51 Å
   B: 4 O at 1.48–1.53 Å
   Sb: 2 O at 2.05–2.11 Å
   O: 0 to 1 B at 1.48–1.53 Å, 3 to 4 Mg at 1.95–2.51 Å, 0 to 1 Sb at 2.05–2.11 Å

2) P1, 177.3 Å³ per formula unit, relative energy 0.0 kJ/mol; a = 4.121 Å, b = 4.123 Å, c = 10.579 Å, α = 99.1 °, β = 92.0 °, γ = 90.8 °
   Mg: 5 to 6 O at 1.99–2.59 Å
   B: 3 O at 1.43–1.57 Å, 1 Sb at 2.32 Å
   Sb: 2 O at 2.01 Å, 1 B at 2.32 Å
   O: 0 to 1 B at 1.43–1.57 Å, 1 to 6 Mg at 1.99–2.59 Å, 0 to 1 Sb at 2.01 Å